Lowest-energy products of mixtures of solids, 0 K (computed)

CeI3 + CoI2: no products of lower energy found
IrF4 + 2 Be = Ir + 2 BeF2   -14.52 ± 0.14 eV
FeS + Li2S: no products of lower energy found
3 PtSe2 + 4 Er = 3 Pt + 2 Er2Se3   -18.08 ± 0.5 eV
4 TiS2 + Tc = TcS2 + 2 Ti2S3   -0.89 ± 0.4 eV
2 AsI3 + 3 Ir = IrAs2 + 2 IrI3   -1.58 ± 0.2 eV
CdI2 + ZnI2: no products of lower energy found
2 YbCl3 + Ga = GaCl2 + 2 YbCl2   -0.43 ± 0.18 eV
Rh2O3 + Na2O = 2 NaRhO2   -2.28 ± 0.13 eV
Lu2Te3 + Rb2Te: no products of lower energy found